# Isostructural CaR4S8, R = Ti, V, Mn, Fe and Ni, R-3m (No. 166) (computed, machine-learned potential, ±0.03 eV/atom)

compound,a (Å),c (Å),volume per formula unit (Å³),R–S distance (Å),energy of formation (eV/atom)
CaTi4S8,6.830,19.947,268.6,2.42,-1.633
CaV4S8,6.531,20.410,251.3,2.35,-1.186
CaMn4S8,6.889,19.996,273.9,2.37,-0.948
CaFe4S8,6.632,19.449,246.9,2.27,-0.609
CaNi4S8,6.740,19.506,255.8,2.27,-0.562